## Relaxed crystal structures (calculated, from a machine-learned potential, ±5 kJ/mol per atom)

### VRu2Ga
Space group Fm-3m (No. 225), 16 atoms in the conventional cell
Cell: a = 5.975 Å
V ×4 at 0.5000 0.5000 0.0000; neighbours 8 Ru at 2.59 Å, 6 Ga at 2.99 Å
Ga ×4 at 0.5000 0.5000 0.5000; neighbours 8 Ru at 2.59 Å, 6 V at 2.99 Å
Ru ×8 at 0.2500 0.7500 0.7500; neighbours 4 V at 2.59 Å, 4 Ga at 2.59 Å, 6 Ru at 2.99 Å
Volume 53.3 Å³ per formula unit, formation energy -201 kJ/mol
Same arrangement of atoms: MgYAg2, MgHfPt2, Lu2TcCd, YbAu2Ga

---

### NdAl4
Space group I4/mmm (No. 139), 10 atoms in the conventional cell
Cell: a = 4.247 Å, c = 11.203 Å
Nd ×2 at 0.0000 0.0000 0.0000; neighbours 16 Al at 3.25–3.51 Å, 4 Nd at 4.25 Å
Al ×4 at 0.0000 0.0000 0.6116; neighbours 5 Al at 2.50–2.63 Å, 4 Nd at 3.25 Å
Al ×4 at 0.0000 0.5000 0.7500; neighbours 8 Al at 2.63–3.00 Å, 4 Nd at 3.51 Å
Volume 101.0 Å³ per formula unit, formation energy -169 kJ/mol
Same arrangement of atoms: KIn4, CeAl4, YbGa4, PrAl4

---

### SmH5Se2O8
Space group P2_12_12_1 (No. 19), 64 atoms in the conventional cell
Cell: a = 6.735 Å, b = 7.003 Å, c = 16.179 Å
Sm ×4 at 0.6264 0.1631 0.2187; neighbours 8 O at 2.28–2.50 Å
H ×4 at 0.6124 0.2864 0.0372; neighbours 1 O at 0.97 Å
H ×4 at 0.5531 0.4724 0.0875; neighbours 1 O at 0.97 Å
H ×4 at 0.7159 0.0776 0.9132; neighbours 1 O at 0.97 Å
H ×4 at 0.5483 0.2143 0.8896; neighbours 1 O at 0.97 Å
H ×4 at 0.4899 0.8999 0.9529; neighbours 1 O at 0.99 Å
Se ×4 at 0.1588 0.1730 0.2742; neighbours 3 O at 1.68–1.70 Å
Se ×4 at 0.3663 0.8675 0.0774; neighbours 3 O at 1.66–1.76 Å
O ×4 at 0.3092 0.9884 0.2460; neighbours 1 Se at 1.70 Å, 2 Sm at 2.39–2.50 Å
O ×4 at 0.3700 0.6588 0.1290; neighbours 1 Se at 1.68 Å, 1 Sm at 2.46 Å
O ×4 at 0.5762 0.9721 0.1064; neighbours 1 Se at 1.66 Å, 1 Sm at 2.28 Å
O ×4 at 0.4463 0.7818 0.9806; neighbours 1 H at 0.99 Å, 1 Se at 1.76 Å
O ×4 at 0.3089 0.3421 0.2319; neighbours 1 Se at 1.70 Å, 2 Sm at 2.43–2.49 Å
O ×4 at 0.9739 0.1588 0.2048; neighbours 1 Se at 1.68 Å, 1 Sm at 2.35 Å
O ×4 at 0.6306 0.3552 0.0890; neighbours 2 H at 0.97 Å, 1 Sm at 2.49 Å
O ×4 at 0.5986 0.1387 0.9356; neighbours 2 H at 0.97 Å
Volume 190.8 Å³ per formula unit, formation energy -2339 kJ/mol

---

### Nd7Rh3
Space group P6_3mc (No. 186), 20 atoms in the conventional cell
Cell: a = 9.935 Å, c = 6.257 Å
Nd ×2 at 0.6667 0.3333 0.4597; neighbours 3 Rh at 2.87 Å, 12 Nd at 3.56–3.89 Å
Nd ×6 at 0.2489 0.1245 0.2450; neighbours 4 Rh at 2.88–3.66 Å, 11 Nd at 3.65–3.84 Å
Nd ×6 at 0.0802 0.5401 0.4454; neighbours 4 Rh at 2.85–3.51 Å, 11 Nd at 3.42–3.89 Å
Rh ×6 at 0.6226 0.8113 0.1875; neighbours 9 Nd at 2.85–3.66 Å
Volume 267.4 Å³ per formula unit, formation energy -498 kJ/mol
Same arrangement of atoms: Dy7Rh3, Y7Rh3, Ce7Rh3, Ce7Ni3

## Relaxed crystal structure (±0.7 kcal/mol per atom)

NiHfO6F6
Space group P1 (No. 1), 14 atoms in the conventional cell
Cell: a = 5.441 Å, b = 5.915 Å, c = 6.155 Å, α = 101.48 °, β = 102.69 °, γ = 95.62 °
Hf ×1 at 0.0074 0.0133 0.9888
Ni ×1 at 0.4851 0.4698 0.5399
O ×1 at 0.3914 0.7875 0.6565
O ×1 at 0.6961 0.6423 0.3791
O ×1 at 0.6592 0.4474 0.8218
O ×1 at 0.5958 0.1746 0.3800
O ×1 at 0.1881 0.3241 0.5600
O ×1 at 0.4825 0.5856 0.2506
F ×1 at 0.6794 0.8316 0.0020
F ×1 at 0.7956 0.0821 0.7052
F ×1 at 0.0587 0.7071 0.7997
F ×1 at 0.3129 0.1901 0.9468
F ×1 at 0.2024 0.9445 0.2789
F ×1 at 0.9456 0.2999 0.1907
Volume 187.3 Å³ per formula unit, formation energy −317 kcal/mol